## Crystal structures (computed, machine-learned potential, ±5 kJ/mol per atom)

NaCu3PbSe4
Space group P-43m (No. 215), 9 atoms in the conventional cell
Cell: a = 6.078 Å
Na ×1 at 0.0000 0.0000 0.0000
Cu ×3 at 0.5000 0.0000 0.5000
Pb ×1 at 0.5000 0.5000 0.5000
Se ×4 at 0.7419 0.7419 0.7419
Volume 224.6 Å³ per formula unit, formation energy -146 kJ/mol
Same arrangement of atoms: NaCu3NiSe4, RbCu3HfSe4, CdCu3CrSe4, TlMgCu3Se4

CuH6NSe2ClO6
Space group Pnma (No. 62), 68 atoms in the conventional cell
Cell: a = 8.967 Å, b = 11.944 Å, c = 7.226 Å
Cu ×4 at 0.5000 0.0000 0.0000
H ×8 at 0.9429 0.0760 0.8930
H ×4 at 0.6432 0.2500 0.7852
H ×4 at 0.5785 0.2500 0.5703
H ×8 at 0.7349 0.3208 0.6196
Se ×8 at 0.8078 0.0766 0.1602
N ×4 at 0.6741 0.2500 0.6477
Cl ×4 at 0.5215 0.2500 0.0499
O ×8 at 0.7084 0.9726 0.0613
O ×8 at 0.9542 0.0008 0.2373
O ×8 at 0.8885 0.1349 0.9644
Volume 193.5 Å³ per formula unit, formation energy -1398 kJ/mol